Relaxed crystal structures (calculated, ±3 kJ/mol per atom)

BaCO3
Space group P2_1/m (No. 11), 10 atoms in the conventional cell
Cell: a = 4.525 Å, b = 5.257 Å, c = 6.845 Å, β = 109.29 °
Ba ×2 at 0.8971 0.2500 0.2292; neighbours 9 O at 2.68–2.88 Å
C ×2 at 0.5007 0.7500 0.2424; neighbours 3 O at 1.29 Å
O ×4 at 0.3608 0.5383 0.1773; neighbours 1 C at 1.29 Å, 3 Ba at 2.70–2.86 Å
O ×2 at 0.7881 0.7500 0.3626; neighbours 1 C at 1.29 Å, 3 Ba at 2.68–2.88 Å
Volume 76.8 Å³ per formula unit, formation energy -1221 kJ/mol

---

Ba3SrC8O16
Space group P1 (No. 1), 28 atoms in the conventional cell
Cell: a = 6.188 Å, b = 6.892 Å, c = 10.567 Å, α = 108.93 °, β = 91.11 °, γ = 107.69 °
Ba ×1 at 0.9099 0.2511 0.6589; neighbours 8 O at 2.69–2.78 Å
Ba ×1 at 0.0889 0.7440 0.3377; neighbours 8 O at 2.71–2.81 Å
Ba ×1 at 0.5914 0.7556 0.8441; neighbours 8 O at 2.71–2.79 Å
Sr ×1 at 0.4147 0.2492 0.1651; neighbours 8 O at 2.55–2.64 Å
C ×1 at 0.6287 0.5021 0.4969; neighbours 2 O at 1.25 Å, 1 C at 1.55 Å
C ×1 at 0.1169 0.4910 0.0027; neighbours 2 O at 1.25 Å, 1 C at 1.57 Å
C ×1 at 0.1951 0.0113 0.8195; neighbours 2 O at 1.25 Å, 1 C at 1.56 Å
C ×1 at 0.6840 0.9944 0.3060; neighbours 2 O at 1.25 Å, 1 C at 1.56 Å
C ×1 at 0.8617 0.4852 0.0010; neighbours 2 O at 1.25 Å, 1 C at 1.57 Å
C ×1 at 0.3731 0.4882 0.4954; neighbours 2 O at 1.25 Å, 1 C at 1.55 Å
C ×1 at 0.3176 0.0089 0.6913; neighbours 2 O at 1.25 Å, 1 C at 1.56 Å
C ×1 at 0.8233 0.0189 0.1873; neighbours 2 O at 1.25 Å, 1 C at 1.56 Å
O ×1 at 0.7370 0.5404 0.6087; neighbours 1 C at 1.25 Å, 2 Ba at 2.71–2.78 Å
O ×1 at 0.2125 0.4928 0.1089; neighbours 1 C at 1.25 Å, 1 Sr at 2.57 Å, 1 Ba at 2.75 Å
O ×1 at 0.7792 0.9648 0.4007; neighbours 1 C at 1.25 Å, 2 Ba at 2.73–2.76 Å
O ×1 at 0.3064 0.0042 0.9174; neighbours 1 C at 1.25 Å, 1 Sr at 2.55 Å, 1 Ba at 2.77 Å
O ×1 at 0.7628 0.4634 0.8901; neighbours 1 C at 1.25 Å, 2 Ba at 2.71–2.74 Å
O ×1 at 0.2686 0.4537 0.3833; neighbours 1 C at 1.25 Å, 1 Sr at 2.62 Å, 1 Ba at 2.72 Å
O ×1 at 0.7243 0.0538 0.0965; neighbours 1 C at 1.25 Å, 1 Sr at 2.64 Å, 1 Ba at 2.71 Å
O ×1 at 0.2123 0.0288 0.5961; neighbours 1 C at 1.25 Å, 2 Ba at 2.72 Å
O ×1 at 0.7063 0.4734 0.3862; neighbours 1 C at 1.25 Å, 1 Sr at 2.63 Å, 1 Ba at 2.71 Å
O ×1 at 0.2055 0.4951 0.8977; neighbours 1 C at 1.25 Å, 2 Ba at 2.71–2.78 Å
O ×1 at 0.4863 0.0061 0.2972; neighbours 1 C at 1.25 Å, 1 Sr at 2.63 Å, 1 Ba at 2.71 Å
O ×1 at 0.9962 0.0193 0.8138; neighbours 1 C at 1.25 Å, 2 Ba at 2.71–2.77 Å
O ×1 at 0.7764 0.5048 0.1091; neighbours 1 C at 1.25 Å, 1 Sr at 2.61 Å, 1 Ba at 2.76 Å
O ×1 at 0.2924 0.5130 0.6050; neighbours 1 C at 1.25 Å, 2 Ba at 2.70–2.79 Å
O ×1 at 0.0179 0.9995 0.1910; neighbours 1 C at 1.25 Å, 1 Sr at 2.61 Å, 1 Ba at 2.81 Å
O ×1 at 0.5108 0.9870 0.6926; neighbours 1 C at 1.25 Å, 2 Ba at 2.69–2.73 Å
Volume 402.6 Å³ per formula unit, formation energy -5522 kJ/mol

---

Ba2WC4O8
Space group P1 (No. 1), 30 atoms in the conventional cell
Cell: a = 5.896 Å, b = 7.977 Å, c = 9.215 Å, α = 69.86 °, β = 84.57 °, γ = 85.16 °
Ba ×1 at 0.2167 0.1361 0.5197; neighbours 10 O at 2.61–3.17 Å
Ba ×1 at 0.7768 0.8732 0.4567; neighbours 10 O at 2.60–3.28 Å
Ba ×1 at 0.7198 0.4389 0.2043; neighbours 11 O at 2.74–3.37 Å
Ba ×1 at 0.2597 0.5532 0.7828; neighbours 10 O at 2.67–3.19 Å
W ×1 at 0.9879 0.0910 0.9574; neighbours 2 O at 2.02–2.24 Å, 2 C at 2.21–2.42 Å, 1 W at 2.38 Å
W ×1 at 0.1417 0.7920 0.0649; neighbours 4 O at 1.88–2.81 Å, 2 C at 2.10–2.49 Å, 1 W at 2.38 Å
C ×1 at 0.3817 0.1887 0.1382; neighbours 2 O at 1.26 Å, 1 C at 1.53 Å
C ×1 at 0.6114 0.8493 0.8657; neighbours 2 O at 1.25–1.30 Å, 1 C at 1.56 Å
C ×1 at 0.3435 0.6816 0.3956; neighbours 2 O at 1.26–1.28 Å, 1 C at 1.48 Å
C ×1 at 0.6422 0.3058 0.6115; neighbours 2 O at 1.24–1.26 Å, 1 C at 1.53 Å
C ×1 at 0.1261 0.1687 0.1382; neighbours 2 O at 1.34–1.39 Å, 1 C at 1.53 Å, 1 W at 2.21 Å
C ×1 at 0.8735 0.8721 0.8547; neighbours 2 O at 1.34–1.55 Å, 1 C at 1.56 Å, 2 W at 2.42–2.49 Å
C ×1 at 0.2162 0.6278 0.2897; neighbours 2 O at 1.35–1.40 Å, 1 C at 1.48 Å, 1 W at 2.10 Å
C ×1 at 0.8028 0.3902 0.6841; neighbours 2 O at 1.24–1.28 Å, 1 C at 1.53 Å
O ×1 at 0.0094 0.1386 0.2756; neighbours 1 C at 1.34 Å, 3 Ba at 2.60–2.74 Å
O ×1 at 0.9682 0.8869 0.7132; neighbours 1 C at 1.34 Å, 3 Ba at 2.61–2.95 Å
O ×1 at 0.4771 0.1111 0.2639; neighbours 1 C at 1.27 Å, 3 Ba at 2.75–2.95 Å
O ×1 at 0.5146 0.8807 0.7437; neighbours 1 C at 1.25 Å, 3 Ba at 2.95–3.02 Å
O ×1 at 0.2586 0.4603 0.2869; neighbours 1 C at 1.35 Å, 3 Ba at 2.75–3.37 Å, 1 W at 2.81 Å
O ×1 at 0.7480 0.5339 0.7051; neighbours 1 C at 1.24 Å, 3 Ba at 2.89–3.19 Å
O ×1 at 0.4850 0.2904 0.0179; neighbours 1 C at 1.26 Å, 2 Ba at 2.79–2.90 Å
O ×1 at 0.5017 0.7923 0.0012; neighbours 1 C at 1.30 Å, 1 W at 2.15 Å, 1 Ba at 3.05 Å
O ×1 at 0.2456 0.7702 0.4787; neighbours 1 C at 1.28 Å, 4 Ba at 2.75–3.28 Å
O ×1 at 0.7278 0.2367 0.5134; neighbours 1 C at 1.26 Å, 4 Ba at 2.75–3.17 Å
O ×1 at 0.4381 0.3091 0.6593; neighbours 1 C at 1.24 Å, 2 Ba at 2.67 Å
O ×1 at 0.5521 0.6332 0.3987; neighbours 1 C at 1.26 Å, 2 Ba at 2.64–2.81 Å
O ×1 at 0.0337 0.3074 0.0161; neighbours 1 C at 1.39 Å, 1 W at 2.02 Å, 2 Ba at 2.69–2.80 Å
O ×1 at 0.9615 0.6882 0.9650; neighbours 1 C at 1.55 Å, 1 W at 1.88 Å, 2 Ba at 2.73–2.78 Å
O ×1 at 0.9916 0.3005 0.7208; neighbours 1 C at 1.28 Å, 1 W at 2.24 Å, 2 Ba at 2.80–2.90 Å
O ×1 at 0.9871 0.6919 0.2768; neighbours 1 C at 1.40 Å, 1 W at 2.00 Å, 2 Ba at 2.71–2.94 Å
Volume 202.2 Å³ per formula unit, formation energy -2335 kJ/mol

---

Ba2ZrC8O19
Space group P-1 (No. 2), 60 atoms in the conventional cell
Cell: a = 7.857 Å, b = 8.915 Å, c = 14.588 Å, α = 81.42 °, β = 82.70 °, γ = 68.01 °
Ba ×2 at 0.2541 0.7831 0.0667; neighbours 11 O at 2.67–3.45 Å
Ba ×2 at 0.1492 0.1057 0.5475; neighbours 9 O at 2.68–3.23 Å
Zr ×2 at 0.6959 0.6535 0.2458; neighbours 8 O at 2.15–2.24 Å
C ×2 at 0.6026 0.9617 0.1092; neighbours 2 O at 1.22–1.29 Å, 1 C at 1.54 Å
C ×2 at 0.8372 0.4204 0.0992; neighbours 2 O at 1.22–1.28 Å, 1 C at 1.54 Å
C ×2 at 0.8072 0.9124 0.1245; neighbours 2 O at 1.24–1.27 Å, 1 C at 1.54 Å
C ×2 at 0.6292 0.4535 0.1149; neighbours 2 O at 1.22–1.28 Å, 1 C at 1.54 Å
C ×2 at 0.3493 0.8392 0.3629; neighbours 2 O at 1.23–1.26 Å, 1 C at 1.54 Å
C ×2 at 0.9661 0.4414 0.3864; neighbours 2 O at 1.22–1.29 Å, 1 C at 1.55 Å
C ×2 at 0.4800 0.9295 0.3677; neighbours 2 O at 1.23–1.28 Å, 1 C at 1.54 Å
C ×2 at 0.8497 0.3407 0.3730; neighbours 2 O at 1.24–1.26 Å, 1 C at 1.55 Å
O ×2 at 0.5252 0.0876 0.0613; neighbours 1 C at 1.22 Å, 1 Ba at 2.80 Å
O ×2 at 0.9304 0.3322 0.0406; neighbours 1 C at 1.22 Å, 1 Ba at 2.79 Å
O ×2 at 0.8938 0.9953 0.0819; neighbours 1 C at 1.24 Å, 2 Ba at 2.76 Å
O ×2 at 0.5571 0.3852 0.0741; neighbours 1 C at 1.22 Å, 2 Ba at 2.67–3.45 Å
O ×2 at 0.8762 0.7844 0.1795; neighbours 1 C at 1.27 Å, 1 Zr at 2.20 Å, 1 Ba at 3.20 Å
O ×2 at 0.5415 0.5628 0.1694; neighbours 1 C at 1.28 Å, 1 Zr at 2.17 Å, 1 Ba at 2.80 Å
O ×2 at 0.5326 0.8568 0.1496; neighbours 1 C at 1.29 Å, 1 Zr at 2.20 Å, 1 Ba at 2.94 Å
O ×2 at 0.8898 0.4964 0.1512; neighbours 1 C at 1.28 Å, 1 Zr at 2.15 Å
O ×2 at 0.4187 0.7163 0.3181; neighbours 1 C at 1.26 Å, 1 Zr at 2.20 Å
O ×2 at 0.9078 0.5863 0.3438; neighbours 1 C at 1.29 Å, 1 Zr at 2.18 Å, 1 Ba at 3.23 Å
O ×2 at 0.6382 0.8667 0.3248; neighbours 1 C at 1.28 Å, 1 Zr at 2.24 Å, 1 Ba at 2.75 Å
O ×2 at 0.7172 0.4165 0.3226; neighbours 1 C at 1.26 Å, 1 Zr at 2.20 Å
O ×2 at 0.4361 0.0450 0.4135; neighbours 1 C at 1.23 Å, 2 Ba at 2.73–3.12 Å
O ×2 at 0.8915 0.1993 0.4111; neighbours 1 C at 1.24 Å, 2 Ba at 2.82 Å
O ×2 at 0.1938 0.8903 0.4029; neighbours 1 C at 1.23 Å, 2 Ba at 2.69–2.96 Å
O ×2 at 0.0967 0.3824 0.4348; neighbours 1 C at 1.22 Å, 1 Ba at 2.68 Å
O ×2 at 0.1892 0.1587 0.2249; neighbours 1 O at 1.21 Å
O ×2 at 0.2318 0.4820 0.1841; neighbours 1 Ba at 3.01 Å
O ×2 at 0.1149 0.0754 0.2018; neighbours 1 O at 1.21 Å, 1 Ba at 3.27 Å
Volume 467.1 Å³ per formula unit, formation energy -4716 kJ/mol